Crystal structures (calculated, ±1.2 kcal/mol per atom)

### Mg14CeBi
Space group Amm2 (No. 38), 32 atoms in the conventional cell
Cell: a = 10.504 Å, b = 6.423 Å, c = 11.415 Å
Ce ×2 at 0.5000 0.5000 0.6635; neighbours 2 Bi at 3.21 Å, 10 Mg at 3.27–3.32 Å
Mg ×2 at 0.0000 0.5000 0.6693; neighbours 12 Mg at 3.13–3.29 Å
Mg ×2 at 0.0000 0.0000 0.6720; neighbours 12 Mg at 3.14–3.33 Å
Mg ×4 at 0.5000 0.7571 0.4153; neighbours 8 Mg at 3.12–3.35 Å, 2 Bi at 3.21–3.34 Å, 2 Ce at 3.27 Å
Mg ×4 at 0.0000 0.7486 0.4172; neighbours 12 Mg at 3.12–3.33 Å
Mg ×8 at 0.2373 0.7491 0.5813; neighbours 10 Mg at 3.12–3.35 Å, 1 Bi at 3.32 Å, 1 Ce at 3.32 Å
Mg ×4 at 0.2434 0.0000 0.3337; neighbours 11 Mg at 3.17–3.30 Å, 1 Ce at 3.32 Å
Mg ×4 at 0.2532 0.5000 0.3370; neighbours 11 Mg at 3.20–3.34 Å, 1 Bi at 3.28 Å
Bi ×2 at 0.5000 0.0000 0.6613; neighbours 2 Ce at 3.21 Å, 10 Mg at 3.21–3.34 Å
Volume 385.1 Å³ per formula unit, formation energy -22 kcal/mol

### Ta3N
Space group C2/m (No. 12), 8 atoms in the conventional cell
Cell: a = 5.079 Å, b = 3.120 Å, c = 7.667 Å, β = 106.49 °
Ta ×2 at 0.5000 0.5000 0.5000; neighbours 14 Ta at 2.84–3.64 Å
Ta ×4 at 0.9066 0.5000 0.1785; neighbours 3 N at 2.13–2.21 Å, 13 Ta at 2.84–3.64 Å
N ×2 at 0.0000 0.0000 0.0000; neighbours 6 Ta at 2.13–2.21 Å
Volume 58.2 Å³ per formula unit, formation energy -60 kcal/mol

### Na3DyTi2Nb2O12
Space group P1 (No. 1), 20 atoms in the conventional cell
Cell: a = 5.375 Å, b = 5.491 Å, c = 7.664 Å, α = 90.02 °, β = 90.06 °, γ = 90.12 °
Na ×1 at 0.5032 0.4784 0.2513; neighbours 9 O at 2.28–2.98 Å
Na ×1 at 0.9957 0.9971 0.2483; neighbours 10 O at 2.32–3.04 Å
Na ×1 at 0.5114 0.5404 0.7491; neighbours 9 O at 2.38–3.04 Å
Dy ×1 at 0.9924 0.0590 0.7496; neighbours 9 O at 2.29–3.18 Å
Ti ×1 at 0.4940 0.0183 0.9917; neighbours 6 O at 1.84–2.09 Å
Ti ×1 at 0.0127 0.5218 0.5029; neighbours 6 O at 1.81–2.15 Å
Nb ×1 at 0.4978 0.0103 0.4898; neighbours 6 O at 1.88–2.08 Å
Nb ×1 at 0.0098 0.5212 0.0111; neighbours 6 O at 1.84–2.16 Å
O ×1 at 0.1974 0.1915 0.0191; neighbours 1 Ti at 1.87 Å, 1 Nb at 2.08 Å, 2 Na at 2.32–2.89 Å, 1 Dy at 2.45 Å
O ×1 at 0.2946 0.6936 0.4640; neighbours 1 Ti at 1.81 Å, 1 Nb at 2.06 Å, 3 Na at 2.31–2.85 Å
O ×1 at 0.8020 0.7900 0.5475; neighbours 1 Ti at 1.89 Å, 1 Nb at 2.08 Å, 1 Dy at 2.37 Å, 2 Na at 2.59–2.76 Å
O ×1 at 0.7125 0.2697 0.9491; neighbours 1 Ti at 1.84 Å, 1 Nb at 2.16 Å, 2 Na at 2.39–2.82 Å, 1 Dy at 2.44 Å
O ×1 at 0.8007 0.7927 0.9528; neighbours 1 Nb at 1.92 Å, 1 Ti at 2.09 Å, 1 Dy at 2.37 Å, 2 Na at 2.60–2.73 Å
O ×1 at 0.7146 0.2704 0.5518; neighbours 1 Nb at 1.90 Å, 1 Ti at 2.15 Å, 2 Na at 2.38–2.81 Å, 1 Dy at 2.42 Å
O ×1 at 0.1950 0.1916 0.4803; neighbours 1 Nb at 1.91 Å, 1 Ti at 2.07 Å, 2 Na at 2.33–2.88 Å, 1 Dy at 2.44 Å
O ×1 at 0.2985 0.6987 0.0398; neighbours 1 Nb at 1.84 Å, 1 Ti at 2.08 Å, 3 Na at 2.30–2.81 Å
O ×1 at 0.5609 0.0185 0.2482; neighbours 1 Nb at 1.88 Å, 1 Ti at 2.00 Å, 4 Na at 2.34–3.04 Å
O ×1 at 0.9263 0.4994 0.2523; neighbours 1 Nb at 1.91 Å, 1 Ti at 1.98 Å, 3 Na at 2.28–2.78 Å
O ×1 at 0.4079 0.9651 0.7523; neighbours 1 Ti at 1.91 Å, 1 Nb at 2.08 Å, 2 Dy at 2.29–3.18 Å, 1 Na at 2.40 Å
O ×1 at 0.0727 0.4722 0.7489; neighbours 1 Ti at 1.93 Å, 1 Nb at 2.06 Å, 1 Dy at 2.31 Å, 2 Na at 2.39–3.04 Å
Volume 226.2 Å³ per formula unit, formation energy -1395 kcal/mol

### La4CeZr3O14
Space group R-3m (No. 166), 66 atoms in the conventional cell
Cell: a = 7.635 Å, c = 18.302 Å
La ×3 at 0.3333 0.6667 0.1667; neighbours 6 O at 2.38 Å
La ×9 at 0.0000 0.5000 0.0000; neighbours 6 O at 2.36–2.37 Å
Ce ×3 at 0.3333 0.6667 0.6667; neighbours 8 O at 2.33–2.35 Å
Zr ×9 at 0.0000 0.5000 0.5000; neighbours 8 O at 2.21–2.32 Å
O ×18 at 0.6780 0.8390 0.2037; neighbours 2 Zr at 2.27 Å, 2 La at 2.37 Å
O ×18 at 0.9994 0.4997 0.3790; neighbours 1 Zr at 2.21 Å, 1 Ce at 2.35 Å, 2 La at 2.36 Å
O ×6 at 0.3333 0.6667 0.7939; neighbours 3 Zr at 2.32 Å, 1 Ce at 2.33 Å
Volume 308.0 Å³ per formula unit, formation energy -1742 kcal/mol

### KMg6Co
Space group P1 (No. 1), 16 atoms in the conventional cell
Cell: a = 3.095 Å, b = 6.990 Å, c = 18.493 Å, α = 79.72 °, β = 89.98 °, γ = 89.96 °
K ×1 at 0.5016 0.4141 0.7767; neighbours 2 K at 3.10 Å, 2 Co at 3.47 Å, 11 Mg at 3.55–4.19 Å
K ×1 at 0.4961 0.0515 0.2781; neighbours 2 K at 3.10 Å, 2 Co at 3.50 Å, 8 Mg at 3.62–4.29 Å
Mg ×1 at 0.0010 0.5533 0.9477; neighbours 9 Mg at 3.00–3.26 Å, 2 K at 3.80 Å
Mg ×1 at 0.9981 0.1182 0.9667; neighbours 1 Co at 2.69 Å, 9 Mg at 3.00–3.26 Å, 2 K at 4.05 Å
Mg ×1 at 0.0016 0.9261 0.7031; neighbours 1 Co at 2.79 Å, 6 Mg at 3.05–3.19 Å, 4 K at 3.91–4.19 Å
Mg ×1 at 0.5009 0.3496 0.5908; neighbours 2 Co at 2.66 Å, 7 Mg at 3.10–3.29 Å, 1 K at 3.55 Å
Mg ×1 at 0.5004 0.9261 0.5606; neighbours 2 Co at 2.59 Å, 9 Mg at 3.05–3.11 Å
Mg ×1 at 0.5002 0.8972 0.8551; neighbours 8 Mg at 3.10–3.19 Å, 2 K at 3.65–3.91 Å
Mg ×1 at 0.0007 0.2219 0.4511; neighbours 9 Mg at 3.05–3.27 Å, 2 K at 3.92 Å
Mg ×1 at 0.0008 0.6752 0.4689; neighbours 1 Co at 2.68 Å, 9 Mg at 3.07–3.29 Å, 1 K at 4.29 Å
Mg ×1 at 0.9998 0.6212 0.1912; neighbours 1 Co at 2.75 Å, 8 Mg at 3.06–3.46 Å, 2 K at 3.97 Å
Mg ×1 at 0.4996 0.7728 0.0500; neighbours 2 Co at 2.61 Å, 9 Mg at 3.04–3.18 Å
Mg ×1 at 0.4989 0.3119 0.0906; neighbours 2 Co at 2.67 Å, 9 Mg at 3.10–3.46 Å, 1 K at 3.62 Å
Mg ×1 at 0.5008 0.5256 0.3406; neighbours 8 Mg at 3.09–3.16 Å, 2 K at 3.65–3.70 Å
Co ×1 at 0.0004 0.6399 0.6158; neighbours 6 Mg at 2.59–2.79 Å, 2 Co at 3.10 Å, 2 K at 3.47 Å
Co ×1 at 0.9991 0.9955 0.1130; neighbours 6 Mg at 2.61–2.75 Å, 2 Co at 3.10 Å, 2 K at 3.50 Å
Volume 196.9 Å³ per formula unit, formation energy 39 kcal/mol

### LiFe2C2O7
Space group P31c (No. 159), 24 atoms in the conventional cell
Cell: a = 4.759 Å, c = 15.506 Å
Li ×2 at 0.0000 0.0000 0.9898; neighbours 6 O at 2.02–2.25 Å
Fe ×2 at 0.3333 0.6667 0.8629; neighbours 4 O at 1.83–2.02 Å
Fe ×2 at 0.3333 0.6667 0.6334; neighbours 4 O at 1.73–1.97 Å
C ×2 at 0.6667 0.3333 0.9183; neighbours 3 O at 1.28 Å
C ×2 at 0.6667 0.3333 0.5852; neighbours 3 O at 1.28 Å
O ×6 at 0.9252 0.6122 0.5850; neighbours 1 C at 1.28 Å, 1 Fe at 1.97 Å, 1 Li at 2.25 Å
O ×6 at 0.6884 0.6128 0.9186; neighbours 1 C at 1.28 Å, 1 Li at 2.02 Å, 1 Fe at 2.02 Å
O ×2 at 0.6667 0.3333 0.2448; neighbours 2 Fe at 1.73–1.83 Å
Volume 152.1 Å³ per formula unit, formation energy -449 kcal/mol